Relaxed crystal structures (calculated, machine-learned potential, ±0.7 kcal/mol per atom)

Na2Al3Nb5P12O48
Space group P1 (No. 1), 210 atoms in the conventional cell
Cell: a = 8.519 Å, b = 14.755 Å, c = 21.659 Å, α = 89.98 °, β = 89.97 °, γ = 90.00 °
Na: neighbours 6 O at 2.31–2.67 Å
Nb: neighbours 6 O at 1.87–2.01 Å
Al: neighbours 6 O at 1.84–1.93 Å
P: neighbours 4 O at 1.48–1.60 Å
O: neighbours 1 P at 1.48–1.60 Å, 0 to 1 Al at 1.84–1.93 Å, 0 to 1 Nb at 1.87–2.01 Å, 0 to 1 Na at 2.31–2.67 Å
Volume 907.6 Å³ per formula unit, formation energy -4441 kcal/mol

CaMoF5
Space group C2/c (No. 15), 28 atoms in the conventional cell
Cell: a = 9.228 Å, b = 6.698 Å, c = 7.769 Å, β = 114.72 °
Ca ×4 at 0.5000 0.0382 0.2500; neighbours 7 F at 2.19–2.46 Å
Mo ×4 at 0.5000 0.5000 0.0000; neighbours 6 F at 2.01–2.06 Å
F ×4 at 0.5000 0.6017 0.7500; neighbours 2 Mo at 2.06 Å, 1 Ca at 2.41 Å
F ×8 at 0.2390 0.9750 0.6239; neighbours 1 Mo at 2.01 Å, 1 Ca at 2.19 Å
F ×8 at 0.5100 0.1973 0.9691; neighbours 1 Mo at 2.05 Å, 2 Ca at 2.29–2.46 Å
Volume 109.0 Å³ per formula unit, formation energy -511 kcal/mol